## Crystal structures (calculated, machine-learned potential, ±0.05 eV/atom)

PdSi
Space group I4/mcm (No. 140), 16 atoms in the conventional cell
Cell: a = 8.168 Å, c = 4.588 Å
Si ×8 at 0.8887 0.3887 0.0000; neighbours 5 Pd at 2.42 Å, 1 Si at 2.57 Å
Pd ×8 at 0.1788 0.6788 0.5000; neighbours 5 Si at 2.42 Å, 2 Pd at 2.82 Å
Volume 38.3 Å³ per formula unit, formation energy -0.302 eV/atom

PdSi
Space group Pnma (No. 62), 8 atoms in the conventional cell
Cell: a = 5.595 Å, b = 3.392 Å, c = 6.097 Å
Si ×4 at 0.6777 0.7500 0.5722; neighbours 6 Pd at 2.43–2.56 Å
Pd ×4 at 0.5040 0.7500 0.1908; neighbours 6 Si at 2.43–2.56 Å, 6 Pd at 2.88–3.39 Å
Volume 28.9 Å³ per formula unit, formation energy -0.529 eV/atom

Pd9Si2
Space group Pnma (No. 62), 44 atoms in the conventional cell
Cell: a = 9.004 Å, b = 7.380 Å, c = 9.379 Å
Si ×4 at 0.1317 0.2500 0.2119; neighbours 10 Pd at 2.32–2.93 Å
Si ×4 at 0.2734 0.2500 0.8225; neighbours 10 Pd at 2.37–2.79 Å
Pd ×8 at 0.3973 0.4341 0.3200; neighbours 3 Si at 2.53–2.93 Å, 10 Pd at 2.70–2.92 Å
Pd ×8 at 0.1120 0.4424 0.4073; neighbours 2 Si at 2.32–2.62 Å, 10 Pd at 2.70–2.88 Å
Pd ×8 at 0.3178 0.4408 0.6223; neighbours 2 Si at 2.38–2.47 Å, 11 Pd at 2.73–3.22 Å
Pd ×4 at 0.3519 0.2500 0.0685; neighbours 2 Si at 2.40–2.41 Å, 10 Pd at 2.75–2.82 Å
Pd ×4 at 0.0503 0.2500 0.6648; neighbours 2 Si at 2.50 Å, 12 Pd at 2.78–3.22 Å
Pd ×4 at 0.0592 0.2500 0.9700; neighbours 2 Si at 2.36 Å, 10 Pd at 2.73–2.91 Å
Volume 155.8 Å³ per formula unit, formation energy -0.460 eV/atom

Sm3Pd20Si6
Space group Fm-3m (No. 225), 116 atoms in the conventional cell
Cell: a = 12.164 Å
Sm ×8 at 0.7500 0.7500 0.2500; neighbours 16 Pd at 2.83–3.32 Å
Sm ×4 at 0.5000 0.5000 0.0000; neighbours 12 Pd at 2.98 Å, 6 Si at 3.25 Å
Si ×24 at 0.2673 0.5000 0.5000; neighbours 8 Pd at 2.40–2.45 Å, 1 Sm at 3.25 Å
Pd ×32 at 0.3844 0.3844 0.3844; neighbours 3 Si at 2.45 Å, 9 Pd at 2.81–3.01 Å, 1 Sm at 2.83 Å
Pd ×48 at 0.5000 0.6733 0.1733; neighbours 2 Si at 2.40 Å, 9 Pd at 2.64–3.01 Å, 3 Sm at 2.98–3.32 Å
Volume 450.0 Å³ per formula unit, formation energy -0.846 eV/atom